LiLu2L, L = Co, Rh and Ir, space group Fm-3m (No. 225) (calculated, ±5 kJ/mol per atom)

compound,a (Å),volume per formula unit (Å³),L–Lu distance (Å),formation energy (kJ/mol)
LiLu2Co,6.729,76.2,2.91,-46
LiLu2Rh,6.780,77.9,2.94,-198
LiLu2Ir,6.753,77.0,2.92,-236


Mg2TLu, T = Pr, Nd, Dy, Ho and Er, space group Fm-3m (No. 225)

| compound | a (Å) | volume per formula unit (Å³) | T–Mg distance (Å) | formation energy (kJ/mol) |
| --- | --- | --- | --- | --- |
| Mg2PrLu | 7.576 | 108.7 | 3.28 | -39 |
| Mg2NdLu | 7.560 | 108.0 | 3.27 | -38 |
| Mg2DyLu | 7.474 | 104.4 | 3.24 | -33 |
| Mg2HoLu | 7.462 | 103.9 | 3.23 | -33 |
| Mg2ErLu | 7.453 | 103.5 | 3.23 | -30 |


Polymorphs of MgLu3 (±0.6 kcal/mol)

1) P6_3/mmc, 110.8 Å³ per formula unit, energy above the lowest 2.8 kcal/mol
   Lu: 4 Mg at 3.37–3.42 Å, 8 Lu at 3.39–3.45 Å
   Mg: 12 Lu at 3.37–3.42 Å
2) P4/mmm, 110.7 Å³ per formula unit, energy above the lowest 0.0 kcal/mol
   Lu: 4 Mg at 3.28 Å, 9 Lu at 3.43–4.31 Å
   Lu: 12 Lu at 3.43–3.49 Å
   Mg: 8 Lu at 3.28 Å, 4 Mg at 3.49 Å


Crystal structures (±0.05 eV per atom)

MgLuTl2
Space group Fm-3m (No. 225), 16 atoms in the conventional cell
Cell: a = 7.257 Å
Lu ×4 at 0.0000 0.0000 0.5000
Mg ×4 at 0.5000 0.0000 0.5000
Tl ×8 at 0.2500 0.7500 0.7500
Volume 95.5 Å³ per formula unit, formation energy -1.13 eV per formula unit

Mg2TmLu
Space group Fm-3m (No. 225), 16 atoms in the conventional cell
Cell: a = 7.441 Å
Tm ×4 at 0.0000 0.5000 0.5000
Lu ×4 at 0.5000 0.5000 0.5000
Mg ×8 at 0.2500 0.2500 0.2500
Volume 103.0 Å³ per formula unit, formation energy -0.29 eV per formula unit

Mg2YLu
Space group Fm-3m (No. 225), 16 atoms in the conventional cell
Cell: a = 7.502 Å
Y ×4 at 0.0000 0.0000 0.0000
Lu ×4 at 0.5000 0.5000 0.5000
Mg ×8 at 0.2500 0.2500 0.2500
Volume 105.5 Å³ per formula unit, formation energy -0.38 eV per formula unit


Polymorphs of Mg3Lu (±7 meV/atom)

1) P6_3/mmc, 96.0 Å³ per formula unit, energy above the lowest 0 meV/atom; a = 6.563 Å, c = 5.148 Å
   Lu (0.667, 0.333, 0.250): 12 Mg at 3.21–3.28 Å, 6 Lu at 4.58 Å
   Mg (0.165, 0.329, 0.250): 8 Mg at 3.18–3.32 Å, 4 Lu at 3.21–3.28 Å
2) Pm-3m, 96.7 Å³ per formula unit, energy above the lowest 3 meV/atom; a = 4.590 Å
   Lu (0.500, 0.500, 0.500): 12 Mg at 3.25 Å, 6 Lu at 4.59 Å
   Mg (0.000, 0.000, 0.500): 4 Lu at 3.25 Å, 8 Mg at 3.25 Å
3) Fm-3m, 94.0 Å³ per formula unit, energy above the lowest 4 meV/atom; a = 7.218 Å
   Lu (0.500, 0.000, 0.000): 14 Mg at 3.13–3.61 Å
   Mg (0.000, 0.000, 0.000): 8 Mg at 3.13 Å, 6 Lu at 3.61 Å
   Mg (0.250, 0.750, 0.750): 4 Mg at 3.13 Å, 4 Lu at 3.13 Å


Mg2TLu, T = La, Ce, Pm, Sm and Tm, space group Fm-3m (No. 225) (±0.05 eV/atom)

compound	a (Å)	T–Mg distance (Å)	formation energy from the elements (eV/atom)
Mg2LaLu	7.663	3.32	-0.106
Mg2CeLu	7.584	3.28	-0.095
Mg2PmLu	7.542	3.27	-0.097
Mg2SmLu	7.531	3.26	-0.090
Mg2TmLu	7.441	3.22	-0.071